Relaxed crystal structures (calculated, from a machine-learned potential, ±0.7 kcal/mol per atom)

### MgMn6O6F6
Space group P1 (No. 1), 19 atoms in the conventional cell
Cell: a = 5.640 Å, b = 5.973 Å, c = 7.967 Å, α = 79.00 °, β = 71.67 °, γ = 65.59 °
Mg ×1 at 0.9657 0.8415 0.6576; neighbours 3 F at 1.96–2.04 Å, 3 O at 2.03–2.07 Å
Mn ×1 at 0.6103 0.6029 0.0714; neighbours 2 F at 2.03–2.09 Å, 3 O at 2.10–2.20 Å
Mn ×1 at 0.4796 0.8401 0.6652; neighbours 4 O at 1.83–2.26 Å, 2 F at 1.98–2.57 Å
Mn ×1 at 0.4480 0.1048 0.2884; neighbours 4 O at 2.01–2.41 Å, 2 F at 2.32–2.41 Å
Mn ×1 at 0.9868 0.3192 0.6765; neighbours 3 O at 1.86–1.99 Å, 3 F at 1.91–2.19 Å
Mn ×1 at 0.0026 0.6634 0.3254; neighbours 3 O at 1.79–1.97 Å, 3 F at 2.00–2.41 Å
Mn ×1 at 0.0056 0.9860 0.0005; neighbours 2 O at 1.83–1.91 Å, 4 F at 1.91–2.15 Å
O ×1 at 0.7972 0.8080 0.1542; neighbours 4 Mn at 1.91–2.20 Å
O ×1 at 0.7434 0.6298 0.7933; neighbours 3 Mn at 1.94–2.10 Å, 1 Mg at 2.07 Å
O ×1 at 0.7361 0.9197 0.4862; neighbours 3 Mn at 1.83–2.41 Å, 1 Mg at 2.03 Å
O ×1 at 0.2109 0.0311 0.5416; neighbours 3 Mn at 1.91–2.12 Å, 1 Mg at 2.03 Å
O ×1 at 0.2951 0.4525 0.1856; neighbours 3 Mn at 1.79–2.19 Å
O ×1 at 0.1940 0.1552 0.8366; neighbours 3 Mn at 1.83–2.26 Å
F ×1 at 0.7906 0.4480 0.5000; neighbours 3 Mn at 1.91–2.57 Å
F ×1 at 0.7578 0.0986 0.8255; neighbours 1 Mg at 1.96 Å, 2 Mn at 2.11–2.16 Å
F ×1 at 0.8090 0.2504 0.1537; neighbours 3 Mn at 1.91–2.41 Å
F ×1 at 0.2057 0.7167 0.8280; neighbours 2 Mn at 1.98–2.03 Å, 1 Mg at 2.04 Å
F ×1 at 0.1970 0.5572 0.5153; neighbours 1 Mg at 1.96 Å, 2 Mn at 2.00–2.19 Å
F ×1 at 0.2649 0.9082 0.1698; neighbours 4 Mn at 2.09–2.41 Å
Volume 231.4 Å³ per formula unit, formation energy −1059 kcal/mol

### TlB5O8
Space group Pbca (No. 61), 112 atoms in the conventional cell
Cell: a = 7.486 Å, b = 11.891 Å, c = 14.684 Å
Tl ×8 at 0.5675 0.7915 0.8780; neighbours 7 O at 2.87–3.08 Å
B ×8 at 0.4544 0.2247 0.3733; neighbours 4 O at 1.46–1.47 Å
B ×8 at 0.6911 0.9316 0.5439; neighbours 3 O at 1.34–1.38 Å
B ×8 at 0.5261 0.4746 0.8442; neighbours 3 O at 1.34–1.38 Å
B ×8 at 0.9161 0.3987 0.2139; neighbours 3 O at 1.35–1.38 Å
B ×8 at 0.5947 0.4061 0.4178; neighbours 3 O at 1.34–1.38 Å
O ×8 at 0.3222 0.3218 0.9358; neighbours 2 B at 1.34–1.46 Å, 1 Tl at 3.06 Å
O ×8 at 0.9208 0.7060 0.9264; neighbours 2 B at 1.34–1.47 Å, 2 Tl at 2.92–3.08 Å
O ×8 at 0.8670 0.2083 0.6972; neighbours 2 B at 1.35–1.46 Å, 1 Tl at 2.87 Å
O ×8 at 0.5953 0.0118 0.5914; neighbours 2 B at 1.38 Å
O ×8 at 0.3828 0.0583 0.7016; neighbours 2 B at 1.36–1.38 Å, 1 Tl at 3.03 Å
O ×8 at 0.4432 0.8653 0.6720; neighbours 2 B at 1.34–1.47 Å, 1 Tl at 3.04 Å
O ×8 at 0.3021 0.9706 0.0244; neighbours 2 B at 1.38 Å
O ×8 at 0.0076 0.0365 0.6510; neighbours 2 B at 1.38 Å, 1 Tl at 2.98 Å
Volume 163.4 Å³ per formula unit, formation energy −815 kcal/mol